Crystal structures (calculated, ±0.05 eV per atom)

Nd2Cu3Ga5
Space group P-4m2 (No. 115), 10 atoms in the conventional cell
Cell: a = 4.171 Å, c = 10.230 Å
Nd ×2 at 0.5000 0.0000 0.7444; neighbours 12 Ga at 3.19–4.03 Å, 6 Cu at 3.26–3.34 Å, 4 Nd at 4.17 Å
Ga ×2 at 0.0000 0.5000 0.8622; neighbours 3 Ga at 2.47–2.52 Å, 2 Cu at 2.52 Å, 5 Nd at 3.19–4.03 Å
Ga ×2 at 0.5000 0.0000 0.3794; neighbours 4 Cu at 2.42 Å, 1 Ga at 2.47 Å, 5 Nd at 3.21–3.73 Å
Ga ×1 at 0.5000 0.5000 0.0000; neighbours 4 Ga at 2.52 Å, 4 Cu at 2.95 Å, 4 Nd at 3.34 Å
Cu ×1 at 0.0000 0.0000 0.5000; neighbours 4 Ga at 2.42 Å, 4 Cu at 2.95 Å, 4 Nd at 3.26 Å
Cu ×1 at 0.0000 0.0000 0.0000; neighbours 8 Ga at 2.52–2.95 Å, 4 Nd at 3.34 Å
Cu ×1 at 0.5000 0.5000 0.5000; neighbours 4 Ga at 2.42 Å, 4 Cu at 2.95 Å, 4 Nd at 3.26 Å
Volume 177.9 Å³ per formula unit, formation energy -5.54 eV per formula unit

Nd8Cu3Ga48
Space group P-42m (No. 111), 59 atoms in the conventional cell
Cell: a = 6.019 Å, c = 30.396 Å
Nd ×2 at 0.5000 0.5000 0.1239; neighbours 16 Ga at 3.12–3.87 Å, 4 Nd at 4.26 Å
Nd ×2 at 0.5000 0.5000 0.6235; neighbours 16 Ga at 3.14–3.94 Å, 1 Cu at 3.75 Å, 4 Nd at 4.26 Å
Nd ×2 at 0.0000 0.0000 0.1221; neighbours 16 Ga at 3.15–3.91 Å, 1 Cu at 3.71 Å, 4 Nd at 4.26 Å
Nd ×2 at 0.0000 0.0000 0.6234; neighbours 16 Ga at 3.13–3.94 Å, 1 Cu at 3.75 Å, 4 Nd at 4.26 Å
Ga ×4 at 0.0000 0.5000 0.1688; neighbours 5 Ga at 2.42–2.60 Å, 4 Nd at 3.30–3.33 Å
Ga ×4 at 0.0000 0.5000 0.6708; neighbours 5 Ga at 2.42–2.60 Å, 4 Nd at 3.34 Å
Ga ×4 at 0.3219 0.3219 0.2136; neighbours 6 Ga at 2.53–3.03 Å, 2 Nd at 3.12–3.91 Å
Ga ×4 at 0.3280 0.3280 0.7149; neighbours 6 Ga at 2.54–3.03 Å, 2 Nd at 3.14–3.94 Å
Ga ×4 at 0.8242 0.1758 0.2133; neighbours 6 Ga at 2.54–3.03 Å, 2 Nd at 3.15–3.87 Å
Ga ×4 at 0.8287 0.1713 0.7146; neighbours 6 Ga at 2.53–3.03 Å, 2 Nd at 3.13–3.94 Å
Ga ×4 at 0.2505 0.2505 0.4569; neighbours 2 Cu at 2.50 Å, 7 Ga at 2.58–3.01 Å, 2 Nd at 3.24 Å
Ga ×4 at 0.2635 0.2635 0.9590; neighbours 5 Ga at 2.51–2.87 Å, 1 Cu at 2.57 Å, 2 Nd at 3.23–3.33 Å
Ga ×4 at 0.7504 0.2496 0.4569; neighbours 2 Cu at 2.50 Å, 7 Ga at 2.58–3.01 Å, 2 Nd at 3.24 Å
Ga ×4 at 0.7406 0.2594 0.9586; neighbours 5 Ga at 2.51–2.87 Å, 1 Cu at 2.54 Å, 2 Nd at 3.24–3.30 Å
Ga ×4 at 0.0000 0.5000 0.0891; neighbours 5 Ga at 2.42–2.58 Å, 4 Nd at 3.17–3.19 Å
Ga ×4 at 0.0000 0.5000 0.5912; neighbours 5 Ga at 2.42–2.58 Å, 4 Nd at 3.16 Å
Cu ×1 at 0.5000 0.5000 0.5000; neighbours 8 Ga at 2.50 Å, 2 Nd at 3.75 Å
Cu ×1 at 0.0000 0.0000 0.0000; neighbours 8 Ga at 2.54–2.57 Å, 2 Nd at 3.71 Å
Cu ×1 at 0.0000 0.0000 0.5000; neighbours 8 Ga at 2.50 Å, 2 Nd at 3.75 Å
Volume 1101.4 Å³ per formula unit, formation energy -24.82 eV per formula unit

SrCuNdGaO5
Space group Cm (No. 8), 36 atoms in the conventional cell
Cell: a = 7.651 Å, b = 16.117 Å, c = 5.303 Å, β = 133.73 °
Sr ×4 at 0.7367 0.6396 0.4918; neighbours 9 O at 2.45–3.20 Å
Nd ×4 at 0.7772 0.8507 0.5386; neighbours 8 O at 2.32–3.09 Å
Ga ×2 at 0.8102 0.5000 0.1005; neighbours 4 O at 1.81–1.91 Å
Ga ×2 at 0.6803 0.0000 0.9608; neighbours 4 O at 1.81–1.93 Å
Cu ×4 at 0.7579 0.7499 0.0130; neighbours 5 O at 1.91–2.44 Å
O ×2 at 0.1247 0.5000 0.2637; neighbours 2 Ga at 1.91 Å, 2 Nd at 2.63 Å
O ×2 at 0.3712 0.0000 0.5081; neighbours 2 Ga at 1.87 Å, 2 Sr at 2.45 Å
O ×4 at 0.6677 0.5987 0.8890; neighbours 1 Ga at 1.81 Å, 1 Nd at 2.32 Å, 2 Sr at 2.59–2.93 Å
O ×4 at 0.8016 0.8991 0.0000; neighbours 1 Ga at 1.81 Å, 1 Cu at 2.44 Å, 2 Nd at 2.45–3.09 Å, 2 Sr at 2.50–3.20 Å
O ×4 at 0.5051 0.7560 0.5112; neighbours 2 Cu at 1.91–1.93 Å, 2 Nd at 2.50–2.52 Å, 2 Sr at 2.60–2.63 Å
O ×4 at 0.0106 0.7408 0.0179; neighbours 2 Cu at 1.92 Å, 2 Nd at 2.48–2.55 Å, 2 Sr at 2.60–2.65 Å
Volume 118.1 Å³ per formula unit, formation energy -23.22 eV per formula unit

Ni2CuGa
Space group Fm-3m (No. 225), 16 atoms in the conventional cell
Cell: a = 5.685 Å
Ga ×4 at 0.0000 0.0000 0.0000; neighbours 8 Ni at 2.46 Å, 6 Cu at 2.84 Å
Cu ×4 at 0.5000 0.0000 0.0000; neighbours 8 Ni at 2.46 Å, 6 Ga at 2.84 Å
Ni ×8 at 0.7500 0.2500 0.7500; neighbours 4 Ga at 2.46 Å, 4 Cu at 2.46 Å, 6 Ni at 2.84 Å
Volume 45.9 Å³ per formula unit, formation energy -1.21 eV per formula unit

Ni2CuGa
Space group I4/mmm (No. 139), 8 atoms in the conventional cell
Cell: a = 3.757 Å, c = 6.502 Å
Ga ×2 at 0.0000 0.0000 0.5000; neighbours 8 Ni at 2.48 Å, 4 Cu at 2.66 Å
Cu ×2 at 0.5000 0.5000 0.5000; neighbours 8 Ni at 2.48 Å, 4 Ga at 2.66 Å
Ni ×4 at 0.5000 0.0000 0.7500; neighbours 4 Cu at 2.48 Å, 4 Ga at 2.48 Å, 4 Ni at 2.66 Å
Volume 45.9 Å³ per formula unit, formation energy -1.25 eV per formula unit

CuGa2O4
Space group I4_1/amd (No. 141), 28 atoms in the conventional cell, origin choice 2
Cell: a = 6.020 Å, c = 7.805 Å
Ga ×8 at 0.2500 0.7500 0.2500; neighbours 6 O at 1.97–1.99 Å
Cu ×4 at 0.0000 0.7500 0.6250; neighbours 4 O at 1.96 Å
O ×16 at 0.2838 0.7500 0.5014; neighbours 1 Cu at 1.96 Å, 3 Ga at 1.97–1.99 Å
Volume 70.7 Å³ per formula unit, formation energy -12.72 eV per formula unit